# Relaxed crystal structure (calculated, from a machine-learned potential, ±3 kJ/mol per atom)

Sr4Zr3TiO12
Space group P-1 (No. 2), 20 atoms in the conventional cell
Cell: a = 5.711 Å, b = 5.713 Å, c = 8.101 Å, α = 89.93 °, β = 89.97 °, γ = 89.94 °
Sr ×2 at 0.5023 0.0215 0.7579
Sr ×2 at 0.9980 0.5191 0.7584
Zr ×1 at 0.0000 0.0000 0.5000
Zr ×1 at 0.5000 0.5000 0.5000
Zr ×1 at 0.0000 0.0000 0.0000
Ti ×1 at 0.5000 0.5000 0.0000
O ×2 at 0.4432 0.4918 0.7592
O ×2 at 0.0629 0.9853 0.7512
O ×2 at 0.7262 0.7593 0.9717
O ×2 at 0.7981 0.2987 0.5331
O ×2 at 0.2989 0.2018 0.4699
O ×2 at 0.2414 0.7261 0.0305
Volume 264.3 Å³ per formula unit, formation energy -6958 kJ/mol


# Relaxed crystal structures (±5 kJ/mol per atom)

### Sr5Zr2N6
Space group C2/c (No. 15), 52 atoms in the conventional cell
Cell: a = 11.128 Å, b = 7.043 Å, c = 13.752 Å, β = 104.19 °
Sr ×8; neighbours 5 N at 2.53–3.14 Å
Sr ×8; neighbours 5 N at 2.57–2.85 Å
Sr ×4; neighbours 6 N at 2.67–3.03 Å
Zr ×8; neighbours 4 N at 2.05–2.11 Å
N ×8; neighbours 1 Zr at 2.05 Å, 5 Sr at 2.53–3.03 Å
N ×8; neighbours 1 Zr at 2.07 Å, 5 Sr at 2.59–2.98 Å
N ×8; neighbours 2 Zr at 2.07–2.11 Å, 3 Sr at 2.67–3.14 Å
Volume 261.3 Å³ per formula unit, formation energy -1301 kJ/mol

---

### Na10In6Ta2Si7S5O48
Space group P1 (No. 1), 234 atoms in the conventional cell
Cell: a = 8.883 Å, b = 15.467 Å, c = 22.428 Å, α = 90.37 °, β = 90.28 °, γ = 90.23 °
Na: neighbours 5 to 8 O at 2.25–3.01 Å
Ta: neighbours 6 O at 1.85–2.23 Å
In: neighbours 6 O at 1.97–2.65 Å
Si: neighbours 4 O at 1.57–1.70 Å
S: neighbours 4 O at 1.43–1.50 Å
O: neighbours 0 to 1 Si at 1.57–1.70 Å, 0 to 1 In at 1.97–2.65 Å, 0 to 3 Na at 2.25–3.01 Å, 0 to 1 S at 1.43–1.50 Å, 0 to 1 Ta at 1.85–2.23 Å
Volume 1027.2 Å³ per formula unit, formation energy -17556 kJ/mol


# Crystal structures of SrZrS3 (±7 meV/atom)

a) Pnma, 115.7 Å³ per formula unit, energy above the lowest 18 meV/atom; a = 7.100 Å, b = 9.729 Å, c = 6.699 Å
   Sr (0.581, 0.750, 0.475): 8 S at 2.94–3.36 Å
   Zr (0.500, 0.500, 0.000): 6 S at 2.52–2.56 Å
   S (0.020, 0.250, 0.401): 2 Zr at 2.52 Å, 2 Sr at 2.94 Å
   S (0.805, 0.550, 0.190): 2 Zr at 2.54 Å, 3 Sr at 2.97–3.36 Å

b) Pnma, 111.9 Å³ per formula unit, energy above the lowest 0 meV/atom; a = 8.495 Å, b = 3.805 Å, c = 13.843 Å
   Sr (0.565, 0.750, 0.179): 9 S at 3.04–3.68 Å
   Zr (0.172, 0.250, 0.058): 6 S at 2.44–2.63 Å
   S (0.162, 0.250, 0.487): 2 Zr at 2.57 Å, 3 Sr at 3.08–3.29 Å
   S (0.707, 0.750, 0.783): 1 Zr at 2.44 Å, 4 Sr at 3.04–3.07 Å
   S (0.982, 0.750, 0.107): 3 Zr at 2.58–2.63 Å, 2 Sr at 3.05–3.68 Å


# Mixtures of solids and their lowest-energy products at 0 K

6 ZrTe2 + 8 La -> La3Te4 + 5 LaTe + 3 Zr2Te
Formation energies (kcal/mol): ZrTe2 -71.01; La 0.00; La3Te4 -293.07; LaTe -82.00; Zr2Te -54.82.
ΔE = 1×(-293.07) + 5×(-82.00) + 3×(-54.82) − 6×(-71.01) − 8×(0.00) ≈ -441 ± 20 kcal/mol

2 HF + Sn -> H2 + SnF2
Formation energies (kcal/mol): HF -75.5; Sn 0.0; H2 0.0; SnF2 -163.1.
ΔE = 1×(0.0) + 1×(-163.1) − 2×(-75.5) − 1×(0.0) ≈ -12 ± 6 kcal/mol

LuF3 + Tl: no products of lower energy found

FeCl3 + CCl4: no products of lower energy found

3 HgTe + 2 Sc -> 3 Hg + Sc2Te3
Formation energies (kcal/mol): HgTe -9.4; Sc 0.0; Hg 0.0; Sc2Te3 -165.0.
ΔE = 3×(0.0) + 1×(-165.0) − 3×(-9.4) − 2×(0.0) ≈ -137 ± 7 kcal/mol

2 SmI3 + Zr -> 2 SmI2 + ZrI2
Formation energies (kcal/mol): SmI3 -140.2; Zr 0.0; SmI2 -127.6; ZrI2 -71.9.
ΔE = 2×(-127.6) + 1×(-71.9) − 2×(-140.2) − 1×(0.0) ≈ -47 ± 4 kcal/mol

CrBr3 + SnBr4: no products of lower energy found

3 SnI4 + 4 Pm -> 3 Sn + 4 PmI3
Formation energies (kcal/mol): SnI4 -48.9; Pm 0.0; Sn 0.0; PmI3 -143.7.
ΔE = 3×(0.0) + 4×(-143.7) − 3×(-48.9) − 4×(0.0) ≈ -428 ± 9 kcal/mol